# Lowest-energy products of mixtures of solids, 0 K (computed)

CaS + Tm2S3 → CaTm2S4   -11 ± 15 kJ/mol
CeI3 + DyI3: no products of lower energy found
Pm2O3 + Cd: no products of lower energy found
PBr3 + Bi → P + BiBr3   -103 ± 10 kJ/mol

* * *

# Polymorphs of CaMg2S3O12 (±12 kJ/mol)

a) P6_3/m, 217.6 Å³ per formula unit, relative energy 5.0 kJ/mol; a = 8.271 Å, c = 7.346 Å
   Ca: 6 O at 2.39 Å
   Mg: 6 O at 2.01–2.13 Å
   S: 4 O at 1.46–1.48 Å
   O: 1 S at 1.46–1.48 Å, 0 to 2 Mg at 2.01–2.13 Å, 0 to 2 Ca at 2.39 Å
b) P2_1/c, 215.0 Å³ per formula unit, relative energy 0.0 kJ/mol; a = 8.193 Å, b = 7.321 Å, c = 16.508 Å, β = 119.7 °
   Ca: 8 O at 2.39–2.72 Å
   Mg: 6 O at 1.96–2.21 Å
   S: 4 O at 1.44–1.48 Å
   O: 1 S at 1.44–1.48 Å, 0 to 2 Mg at 1.96–2.21 Å, 0 to 2 Ca at 2.39–2.72 Å

* * *

# Lowest-energy products of mixtures of solids, 0 K

CaS + Bi: no products of lower energy found

3 CeTe2 + 4 La = Ce + 2 CeTe + 4 LaTe
Formation energies (kcal/mol): CeTe2 -107.2; La 0.0; Ce 0.0; CeTe -78.9; LaTe -82.0.
ΔE = 1×(0.0) + 2×(-78.9) + 4×(-82.0) − 3×(-107.2) − 4×(0.0) ≈ -164 ± 11 kcal/mol

Re2O7 + 5 SrO = Sr5Re2O12
Formation energies (kcal/mol): Re2O7 -307.6; SrO -141.8; Sr5Re2O12 -1159.4.
ΔE = 1×(-1159.4) − 1×(-307.6) − 5×(-141.8) ≈ -143 ± 7 kcal/mol

Gd2O3 + Eu: no products of lower energy found

Bi2Te3 + 3 Ba = 2 Bi + 3 BaTe
Formation energies (kcal/mol): Bi2Te3 -20; Ba 0; Bi 0; BaTe -97.
ΔE = 2×(0) + 3×(-97) − 1×(-20) − 3×(0) = -271 ± 7 kcal/mol

3 FeSe + 2 Ho = 3 Fe + Ho2Se3
Formation energies (kcal/mol): FeSe -13.6; Ho 0.0; Fe 0.0; Ho2Se3 -248.1.
ΔE = 3×(0.0) + 1×(-248.1) − 3×(-13.6) − 2×(0.0) ≈ -207 ± 7 kcal/mol

DyBr3 + Hg: no products of lower energy found

TmCl3 + IrCl3: no products of lower energy found

* * *

4 CaS + 3 P2S5 = P2S7 + 4 CaPS3   -66 ± 15 kcal/mol
CaI2 + LuI3: no products of lower energy found